# Crystal structures (computed, from a machine-learned potential, ±5 kJ/mol per atom)

Ce3TaCl6O4
Space group P6_3/m (No. 176), 28 atoms in the conventional cell
Cell: a = 12.696 Å, c = 3.955 Å
Ce ×6 at 0.8861 0.6043 0.7500; neighbours 3 O at 2.36–3.16 Å, 7 Cl at 2.89–3.23 Å
Ta ×2 at 0.3333 0.6667 0.7500; neighbours 5 O at 1.88–1.98 Å
Cl ×6 at 0.6269 0.5544 0.7500; neighbours 4 Ce at 2.98–3.23 Å
Cl ×6 at 0.1026 0.8558 0.7500; neighbours 3 Ce at 2.89–3.00 Å
O ×6 at 0.3078 0.8005 0.7500; neighbours 1 Ta at 1.88 Å, 2 Ce at 2.36 Å
O ×2 at 0.6667 0.3333 0.7500; neighbours 2 Ta at 1.98 Å, 3 Ce at 3.16 Å
Volume 276.1 Å³ per formula unit, formation energy -4171 kJ/mol
Same arrangement of atoms: La3TaCl6O4, Nd3TaCl6O4

Rb2CeCl5
Space group Pnma (No. 62), 32 atoms in the conventional cell
Cell: a = 12.950 Å, b = 8.909 Å, c = 8.096 Å
Rb ×8 at 0.1708 0.4935 0.0569; neighbours 9 Cl at 3.22–3.90 Å
Ce ×4 at 0.4944 0.7500 0.0733; neighbours 7 Cl at 2.77–2.87 Å
Cl ×4 at 0.2028 0.7500 0.3411; neighbours 1 Ce at 2.79 Å, 4 Rb at 3.23–3.27 Å
Cl ×4 at 0.3195 0.7500 0.8773; neighbours 1 Ce at 2.77 Å, 4 Rb at 3.32–3.38 Å
Cl ×4 at 0.4915 0.7500 0.4178; neighbours 1 Ce at 2.79 Å, 4 Rb at 3.22–3.26 Å
Cl ×8 at 0.4261 0.0432 0.1664; neighbours 2 Ce at 2.86 Å, 3 Rb at 3.43–3.90 Å
Volume 233.5 Å³ per formula unit, formation energy -1972 kJ/mol

CeTeCl
Space group P4/nmm (No. 129), 6 atoms in the conventional cell, origin choice 2
Cell: a = 4.456 Å, c = 8.171 Å
Ce ×2 at 0.7500 0.7500 0.7597; neighbours 4 Cl at 2.97 Å, 5 Te at 3.24–3.31 Å
Te ×2 at 0.7500 0.7500 0.3633; neighbours 5 Ce at 3.24–3.31 Å
Cl ×2 at 0.7500 0.2500 0.0000; neighbours 4 Ce at 2.97 Å
Volume 81.1 Å³ per formula unit, formation energy -646 kJ/mol
Same arrangement of atoms: PrTeCl, ErSF, TbSF, YSF

CeTeCl
Space group Pnma (No. 62), 12 atoms in the conventional cell
Cell: a = 7.847 Å, b = 4.445 Å, c = 9.261 Å
Ce ×4 at 0.2372 0.7500 0.1325; neighbours 4 Cl at 2.96–3.02 Å, 5 Te at 3.26–3.29 Å
Te ×4 at 0.4614 0.7500 0.8329; neighbours 5 Ce at 3.26–3.29 Å
Cl ×4 at 0.8653 0.7500 0.0599; neighbours 4 Ce at 2.96–3.02 Å
Volume 80.8 Å³ per formula unit, formation energy -645 kJ/mol

CeCo3
Space group R-3m (No. 166), 36 atoms in the conventional cell
Cell: a = 4.926 Å, c = 24.761 Å
Ce ×6 at 0.0000 0.0000 0.8610; neighbours 12 Co at 2.85–3.15 Å, 10 Ce at 3.16–4.93 Å
Ce ×3 at 0.3333 0.6667 0.6667; neighbours 18 Co at 2.84–3.18 Å, 8 Ce at 3.44–4.93 Å
Co ×6 at 0.3333 0.6667 0.9997; neighbours 9 Co at 2.46–2.84 Å, 3 Ce at 2.84 Å
Co ×18 at 0.5006 0.0012 0.9190; neighbours 7 Co at 2.45–2.55 Å, 5 Ce at 2.85–3.18 Å
Co ×3 at 0.6667 0.3333 0.8333; neighbours 6 Co at 2.55 Å, 6 Ce at 2.93 Å
Volume 57.8 Å³ per formula unit, formation energy -66 kJ/mol
Same arrangement of atoms: UCo3, ThCo3, LaNi3, PrNi3

Ce5Co19
Space group R-3m (No. 166), 72 atoms in the conventional cell
Cell: a = 4.920 Å, c = 48.736 Å
Ce ×3 at 0.6667 0.3333 0.3333; neighbours 18 Co at 2.84–3.17 Å, 8 Ce at 3.90–4.92 Å
Ce ×6 at 0.6667 0.3333 0.2534; neighbours 18 Co at 2.84–3.24 Å, 8 Ce at 3.52–4.92 Å
Ce ×6 at 0.6667 0.3333 0.1811; neighbours 12 Co at 2.84–3.16 Å, 10 Ce at 3.17–4.92 Å
Co ×3 at 0.3333 0.6667 0.1667; neighbours 6 Co at 2.55 Å, 6 Ce at 2.93 Å
Co ×6 at 0.6667 0.3333 0.0825; neighbours 9 Co at 2.44–2.84 Å, 3 Ce at 2.84 Å
Co ×6 at 0.6667 0.3333 0.0000; neighbours 9 Co at 2.45–2.84 Å, 3 Ce at 2.84 Å
Co ×6 at 0.3333 0.6667 0.2510; neighbours 9 Co at 2.44–2.84 Å, 3 Ce at 2.84 Å
Co ×18 at 0.6656 0.8328 0.2101; neighbours 7 Co at 2.44–2.55 Å, 5 Ce at 2.84–3.24 Å
Co ×18 at 0.6668 0.8334 0.2923; neighbours 8 Co at 2.45–2.47 Å, 4 Ce at 3.11–3.17 Å
Volume 340.6 Å³ per formula unit, formation energy -320 kJ/mol
Same arrangement of atoms: Nd5Co19, Pr5Co19, Pr5Ni19, Nd5Ni19

CeCo2
Space group Fd-3m (No. 227), 24 atoms in the conventional cell, origin choice 2
Cell: a = 7.104 Å
Ce ×8 at 0.6250 0.6250 0.6250; neighbours 12 Co at 2.94 Å, 16 Ce at 3.08–5.02 Å
Co ×16 at 0.7500 0.2500 0.5000; neighbours 6 Co at 2.51 Å, 6 Ce at 2.94 Å
Volume 44.8 Å³ per formula unit, formation energy -68 kJ/mol

Ce2Co7
Space group R-3m (No. 166), 54 atoms in the conventional cell
Cell: a = 4.923 Å, c = 36.734 Å
Ce ×6 at 0.6667 0.3333 0.2814; neighbours 18 Co at 2.84–3.24 Å, 8 Ce at 3.51–4.92 Å
Ce ×6 at 0.6667 0.3333 0.1858; neighbours 12 Co at 2.84–3.16 Å, 10 Ce at 3.17–4.92 Å
Co ×3 at 0.3333 0.6667 0.1667; neighbours 6 Co at 2.55 Å, 6 Ce at 2.93 Å
Co ×6 at 0.6667 0.3333 0.0551; neighbours 9 Co at 2.44–2.84 Å, 3 Ce at 2.84 Å
Co ×6 at 0.3333 0.6667 0.2785; neighbours 9 Co at 2.44–2.84 Å, 3 Ce at 2.84 Å
Co ×9 at 0.1667 0.3333 0.3333; neighbours 8 Co at 2.46 Å, 4 Ce at 3.11 Å
Co ×18 at 0.6656 0.8328 0.2243; neighbours 7 Co at 2.44–2.55 Å, 5 Ce at 2.84–3.24 Å
Volume 128.5 Å³ per formula unit, formation energy -130 kJ/mol
Same arrangement of atoms: Pr2Ni7, La2Ni7, Pr2Co7, La2Co7